Crystal structure (calculated, machine-learned potential, ±0.05 eV/atom)

### TbPtBi
Space group F-43m (No. 216), 12 atoms in the conventional cell
Cell: a = 6.640 Å
Tb ×4 at 0.7500 0.2500 0.2500; neighbours 4 Pt at 2.88 Å, 6 Bi at 3.32 Å, 12 Tb at 4.69 Å
Bi ×4 at 0.2500 0.2500 0.2500; neighbours 4 Pt at 2.88 Å, 6 Tb at 3.32 Å
Pt ×4 at 0.0000 0.0000 0.0000; neighbours 4 Bi at 2.88 Å, 4 Tb at 2.88 Å
Volume 73.2 Å³ per formula unit, formation energy -1.087 eV/atom


Crystal structure (±1.2 kcal/mol per atom)

### Tm5Pt2Bi
Space group I4/mcm (No. 140), 32 atoms in the conventional cell
Cell: a = 7.721 Å, c = 13.199 Å
Tm ×4 at 0.0000 0.0000 0.0000; neighbours 4 Pt at 2.99 Å, 2 Bi at 3.30 Å, 8 Tm at 3.43 Å
Tm ×16 at 0.1552 0.6552 0.1364; neighbours 3 Pt at 2.88–2.90 Å, 2 Bi at 3.28 Å, 11 Tm at 3.39–4.13 Å
Bi ×4 at 0.0000 0.0000 0.2500; neighbours 10 Tm at 3.28–3.30 Å
Pt ×8 at 0.1392 0.6392 0.5000; neighbours 8 Tm at 2.88–2.99 Å, 1 Pt at 3.04 Å
Volume 196.7 Å³ per formula unit, formation energy -182 kcal/mol
Same arrangement of atoms: Ho5Ni2Bi, Dy5Pt2Bi, Tb5Ni2Bi, Tm5Pd2Sb